## Isostructural GEu2TaO6, G = Nd, Sm, Gd, Er, Tm and Yb, Fm-3m (No. 225) (computed, ±0.7 kcal/mol per atom)

NdEu2TaO6: a 8.457 Å; energy of formation -764 kcal/mol. SmEu2TaO6: a 8.406 Å; energy of formation -771 kcal/mol. GdEu2TaO6: a 8.369 Å; energy of formation -778 kcal/mol. ErEu2TaO6: a 8.283 Å; energy of formation -796 kcal/mol. TmEu2TaO6: a 8.263 Å; energy of formation -798 kcal/mol. YbEu2TaO6: a 8.244 Å; energy of formation -785 kcal/mol.

---

## Isostructural GEu2TaO6, G = Tb, Dy, Ho and Lu, Fm-3m (No. 225) (±3 kJ/mol per atom)

compound   a (Å)  volume per formula unit (Å³)  formation energy from the elements (kJ/mol)
TbEu2TaO6  8.341  145.1                         −3280
DyEu2TaO6  8.319  143.9                         −3300
HoEu2TaO6  8.300  143.0                         −3316
LuEu2TaO6  8.230  139.4                         −3353

---

## Crystal structures of SrEuTe2 (±3 kJ/mol)

a) P4/mmm, 128.4 Å³ per formula unit, energy above the lowest 90.5 kJ/mol; a = 4.004 Å, c = 8.010 Å
   Sr (0.500, 0.500, 0.500): 8 Te at 3.48 Å, 4 Sr at 4.00 Å, 2 Eu at 4.00 Å
   Eu (0.500, 0.500, 0.000): 8 Te at 3.46 Å, 4 Eu at 4.00 Å, 2 Sr at 4.00 Å
   Te (0.000, 0.000, 0.248): 4 Eu at 3.46 Å, 4 Sr at 3.48 Å

b) R-3m, 143.3 Å³ per formula unit, energy above the lowest 0.0 kJ/mol; a = 4.661 Å, c = 22.851 Å
   Sr (0.000, 0.000, 0.500): 6 Te at 3.31 Å, 6 Sr at 4.66 Å, 6 Eu at 4.66 Å
   Eu (0.667, 0.333, 0.333): 6 Te at 3.29 Å, 6 Eu at 4.66 Å, 6 Sr at 4.66 Å
   Te (0.667, 0.333, 0.584): 3 Eu at 3.29 Å, 3 Sr at 3.31 Å

---

## Mixtures of solids and their lowest-energy products at 0 K

EuTe + Li2Te: no products of lower energy found

LaCl3 + NbCl5: no products of lower energy found

2 BaO + 3 Tl2O = 4 Tl + Tl2Ba2O5
Formation energies (eV): BaO -5.729; Tl2O -1.684; Tl 0.000; Tl2Ba2O5 -16.709.
ΔE = 4×(0.000) + 1×(-16.709) − 2×(-5.729) − 3×(-1.684) ≈ -0.20 ± 0.3 eV

HoN + Mn3N2: no products of lower energy found

3 NiCl2 + 2 Ti = 3 Ni + 2 TiCl3
Formation energies (eV): NiCl2 -3.24; Ti 0.00; Ni 0.00; TiCl3 -7.49.
ΔE = 3×(0.00) + 2×(-7.49) − 3×(-3.24) − 2×(0.00) = -5.26 ± 0.2 eV

BeTe + PdTe2: no products of lower energy found

AuF3 + Bi = Au + BiF3
Formation energies (eV): AuF3 -3.84; Bi 0.00; Au 0.00; BiF3 -9.48.
ΔE = 1×(0.00) + 1×(-9.48) − 1×(-3.84) − 1×(0.00) = -5.64 ± 0.1 eV

3 PdBr2 + 2 Al = 3 Pd + 2 AlBr3
Formation energies (eV): PdBr2 -1.16; Al 0.00; Pd 0.00; AlBr3 -5.15.
ΔE = 3×(0.00) + 2×(-5.15) − 3×(-1.16) − 2×(0.00) = -6.82 ± 0.2 eV

3 PtO2 + 4 Er = 3 Pt + 2 Er2O3
Formation energies (eV): PtO2 -1.72; Er 0.00; Pt 0.00; Er2O3 -19.69.
ΔE = 3×(0.00) + 2×(-19.69) − 3×(-1.72) − 4×(0.00) = -34.22 ± 0.3 eV

3 Nb2O5 + 10 Ac = 6 Nb + 5 Ac2O3
Formation energies (eV): Nb2O5 -19.887; Ac 0.000; Nb 0.000; Ac2O3 -18.297.
ΔE = 6×(0.000) + 5×(-18.297) − 3×(-19.887) − 10×(0.000) ≈ -31.82 ± 0.6 eV

---

EuTe + U: no products of lower energy found
22 SiO2 + 22 Ce -> 3 Ce2O3 + 6 CeSi2 + 5 Ce2Si2O7   −5444 ± 80 kJ/mol
CrF3 + ZnF2: no products of lower energy found
3 Tl2O + 2 Pr -> 6 Tl + Pr2O3   −1310 ± 20 kJ/mol
3 MgBr2 + 2 Ce -> 3 Mg + 2 CeBr3   −194 ± 20 kJ/mol
CuO + Sb2O5 -> CuSb2O6   −102 ± 14 kJ/mol
3 CdF2 + 2 Ga -> 3 Cd + 2 GaF3   −154 ± 20 kJ/mol
YbF3 + Ta: no products of lower energy found
MnF4 + SnF2 -> MnSnF6   −397 ± 6 kJ/mol
SnI2 + BiI3: no products of lower energy found

---

EuTe + Tl2Te: no products of lower energy found
CsI + HoI3: no products of lower energy found
3 AsF5 + 5 Eu -> 3 As + 5 EuF3   −1008 ± 10 kcal/mol
GeSe2 + USe3: no products of lower energy found
FeCl2 + GeCl4: no products of lower energy found
CeCl3 + CoCl2: no products of lower energy found
PmCl3 + TmCl3: no products of lower energy found
EuSe + Na2Se: no products of lower energy found